# Crystal structures (computed, ±0.7 kcal/mol per atom)

Sr4Ca4Mn7TiO20
Space group P1 (No. 1), 144 atoms in the conventional cell
Cell: a = 10.696 Å, b = 10.782 Å, c = 17.627 Å, α = 107.77 °, β = 107.55 °, γ = 90.04 °
Sr: neighbours 9 O at 2.34–3.02 Å
Ca: neighbours 8 to 9 O at 2.19–3.08 Å
Ti: neighbours 6 O at 1.89–2.13 Å
Mn: neighbours 4 to 6 O at 1.82–2.40 Å
O: neighbours 0 to 2 Mn at 1.82–2.40 Å, 0 to 4 Ca at 2.19–3.08 Å, 0 to 4 Sr at 2.34–3.02 Å, 0 to 2 Ti at 1.89–2.13 Å
Volume 459.0 Å³ per formula unit, formation energy -2240 kcal/mol

---

SrCa7Mn6Ti2O20
Space group P1 (No. 1), 36 atoms in the conventional cell
Cell: a = 7.581 Å, b = 7.767 Å, c = 7.815 Å, α = 91.25 °, β = 90.10 °, γ = 90.03 °
Sr ×1 at 0.7249 0.2406 0.2500
Ca ×1 at 0.7131 0.2242 0.7486
Ca ×1 at 0.2693 0.2376 0.2457
Ca ×1 at 0.2717 0.2310 0.7432
Ca ×1 at 0.7258 0.7611 0.2805
Ca ×1 at 0.7131 0.7585 0.7019
Ca ×1 at 0.2595 0.7600 0.2794
Ca ×1 at 0.2652 0.7685 0.6975
Ti ×1 at 0.9969 0.9561 0.0275
Ti ×1 at 0.9923 0.5316 0.9719
Mn ×1 at 0.9966 0.0187 0.4986
Mn ×1 at 0.4905 0.9815 0.9958
Mn ×1 at 0.4936 0.0074 0.4938
Mn ×1 at 0.9974 0.5018 0.5133
Mn ×1 at 0.4875 0.4920 0.9822
Mn ×1 at 0.4911 0.4989 0.4883
O ×1 at 0.1906 0.9858 0.9064
O ×1 at 0.4828 0.0165 0.2378
O ×1 at 0.4978 0.9699 0.7468
O ×1 at 0.9940 0.7319 0.1127
O ×1 at 0.9950 0.6187 0.7624
O ×1 at 0.4763 0.5364 0.7375
O ×1 at 0.0076 0.0861 0.2230
O ×1 at 0.9870 0.2453 0.6079
O ×1 at 0.4897 0.2282 0.9848
O ×1 at 0.5039 0.2604 0.5114
O ×1 at 0.0104 0.7797 0.4708
O ×1 at 0.4941 0.7380 0.0558
O ×1 at 0.4866 0.7443 0.4696
O ×1 at 0.7920 0.9893 0.9247
O ×1 at 0.7450 0.9954 0.4928
O ×1 at 0.2461 0.0208 0.5033
O ×1 at 0.7856 0.4247 0.9972
O ×1 at 0.7406 0.5101 0.4249
O ×1 at 0.1882 0.4100 0.0069
O ×1 at 0.2481 0.4890 0.4050
Volume 460.1 Å³ per formula unit, formation energy -2309 kcal/mol

---

Sr7CaMn3Ti5O20
Space group P1 (No. 1), 144 atoms in the conventional cell
Cell: a = 11.034 Å, b = 11.242 Å, c = 17.593 Å, α = 108.52 °, β = 108.12 °, γ = 90.03 °
Sr: neighbours 9 O at 2.35–3.33 Å
Ca: neighbours 8 O at 2.25–3.15 Å
Ti: neighbours 4 to 6 O at 1.80–2.57 Å
Mn: neighbours 4 O at 1.96–2.19 Å
O: neighbours 0 to 2 Ti at 1.80–2.57 Å, 1 to 4 Sr at 2.35–3.33 Å, 0 to 2 Ca at 2.25–3.15 Å, 0 to 2 Mn at 1.96–2.19 Å
Volume 488.7 Å³ per formula unit, formation energy -2560 kcal/mol


# Crystal structures (±0.03 eV per atom)

### Sr7CaMn3Ti5O24
Space group Cm (No. 8), 80 atoms in the conventional cell
Cell: a = 10.905 Å, b = 10.873 Å, c = 7.667 Å, β = 90.05 °
Sr ×4 at 0.4995 0.2513 0.7547; neighbours 12 O at 2.57–2.88 Å
Sr ×2 at 0.7507 0.0000 0.7553; neighbours 12 O at 2.59–2.93 Å
Sr ×4 at 0.4988 0.2511 0.2472; neighbours 12 O at 2.59–2.86 Å
Sr ×2 at 0.7504 0.0000 0.2467; neighbours 12 O at 2.58–2.87 Å
Sr ×2 at 0.2476 0.0000 0.2472; neighbours 12 O at 2.55–2.90 Å
Ca ×2 at 0.2447 0.0000 0.7585; neighbours 12 O at 2.49–2.89 Å
Ti ×2 at 0.4963 0.0000 0.0013; neighbours 6 O at 1.90–1.99 Å
Ti ×2 at 0.9982 0.0000 0.5034; neighbours 6 O at 1.90–1.99 Å
Ti ×4 at 0.7480 0.2507 0.5037; neighbours 6 O at 1.90–1.99 Å
Ti ×2 at 0.4964 0.0000 0.5017; neighbours 6 O at 1.90–1.97 Å
Mn ×2 at 0.9981 0.0000 0.0015; neighbours 6 O at 1.87–1.96 Å
Mn ×4 at 0.7479 0.2512 0.0005; neighbours 6 O at 1.87–1.98 Å
O ×2 at 0.9886 0.0000 0.7542; neighbours 1 Mn at 1.90 Å, 1 Ti at 1.93 Å, 3 Sr at 2.59–2.71 Å, 1 Ca at 2.79 Å
O ×4 at 0.2640 0.7523 0.7534; neighbours 1 Mn at 1.90 Å, 1 Ti at 1.92 Å, 3 Sr at 2.57–2.88 Å, 1 Ca at 2.70 Å
O ×2 at 0.4822 0.0000 0.7504; neighbours 2 Ti at 1.91–1.93 Å, 1 Ca at 2.59 Å, 3 Sr at 2.74–2.93 Å
O ×2 at 0.0136 0.0000 0.2445; neighbours 1 Mn at 1.87 Å, 1 Ti at 1.99 Å, 4 Sr at 2.55–2.87 Å
O ×4 at 0.7365 0.2500 0.2441; neighbours 1 Mn at 1.87 Å, 1 Ti at 1.99 Å, 4 Sr at 2.59–2.86 Å
O ×2 at 0.5139 0.0000 0.2478; neighbours 2 Ti at 1.90–1.96 Å, 4 Sr at 2.58–2.90 Å
O ×4 at 0.3778 0.3752 0.0127; neighbours 2 Mn at 1.89–1.98 Å, 4 Sr at 2.61–2.77 Å
O ×4 at 0.6272 0.1275 0.9848; neighbours 1 Mn at 1.89 Å, 1 Ti at 1.99 Å, 4 Sr at 2.61–2.80 Å
O ×4 at 0.1296 0.1224 0.9791; neighbours 2 Mn at 1.89–1.96 Å, 1 Ca at 2.49 Å, 3 Sr at 2.62–2.86 Å
O ×4 at 0.3734 0.8735 0.0128; neighbours 1 Mn at 1.91 Å, 1 Ti at 1.92 Å, 3 Sr at 2.63–2.77 Å, 1 Ca at 2.77 Å
O ×4 at 0.3770 0.3745 0.4881; neighbours 2 Ti at 1.90–1.96 Å, 4 Sr at 2.64–2.82 Å
O ×4 at 0.6263 0.1253 0.5141; neighbours 2 Ti at 1.91–1.97 Å, 4 Sr at 2.67–2.83 Å
O ×4 at 0.1275 0.1231 0.5145; neighbours 2 Ti at 1.90–1.95 Å, 1 Ca at 2.63 Å, 3 Sr at 2.69–2.84 Å
O ×4 at 0.3763 0.8742 0.4839; neighbours 2 Ti at 1.90–1.95 Å, 3 Sr at 2.63–2.82 Å, 1 Ca at 2.89 Å
Volume 454.6 Å³ per formula unit, formation energy −124.75 eV per formula unit

### SrCa7Mn6Ti2O21
Space group P1 (No. 1), 148 atoms in the conventional cell
Cell: a = 10.865 Å, b = 10.895 Å, c = 15.205 Å, α = 89.89 °, β = 89.41 °, γ = 89.54 °
Sr: neighbours 7 to 11 O at 2.36–3.35 Å
Ca: neighbours 7 to 11 O at 2.23–3.15 Å
Ti: neighbours 4 to 6 O at 1.76–2.50 Å
Mn: neighbours 4 to 6 O at 1.81–2.65 Å
O: neighbours 0 to 2 Mn at 1.81–2.65 Å, 0 to 4 Ca at 2.23–3.15 Å, 0 to 2 Sr at 2.36–3.35 Å, 0 to 2 Ti at 1.76–2.50 Å
Volume 449.9 Å³ per formula unit, formation energy −102.67 eV per formula unit

### SrCa7Mn7TiO20
Space group P1 (No. 1), 36 atoms in the conventional cell
Cell: a = 7.481 Å, b = 7.538 Å, c = 7.919 Å, α = 91.38 °, β = 90.14 °, γ = 90.82 °
Sr ×1 at 0.2690 0.2483 0.7374; neighbours 9 O at 2.46–3.22 Å
Ca ×1 at 0.2549 0.2945 0.2680; neighbours 7 O at 2.35–2.85 Å
Ca ×1 at 0.7758 0.2656 0.7426; neighbours 8 O at 2.25–3.08 Å
Ca ×1 at 0.7195 0.2734 0.2575; neighbours 10 O at 2.41–3.10 Å
Ca ×1 at 0.2516 0.7440 0.7159; neighbours 7 O at 2.30–2.55 Å
Ca ×1 at 0.2864 0.7446 0.2705; neighbours 9 O at 2.33–3.12 Å
Ca ×1 at 0.7328 0.7360 0.7466; neighbours 7 O at 2.28–2.99 Å
Ca ×1 at 0.7510 0.7495 0.3027; neighbours 8 O at 2.31–2.87 Å
Ti ×1 at 0.0053 0.9913 0.0195; neighbours 3 O at 1.76–1.78 Å
Mn ×1 at 0.0084 0.0013 0.4862; neighbours 5 O at 1.88–2.12 Å
Mn ×1 at 0.4939 0.9949 0.9864; neighbours 5 O at 1.88–2.29 Å
Mn ×1 at 0.5124 0.0069 0.5021; neighbours 6 O at 1.91–2.27 Å
Mn ×1 at 0.9874 0.4967 0.0098; neighbours 5 O at 1.88–2.23 Å
Mn ×1 at 0.9978 0.5057 0.5111; neighbours 6 O at 1.92–2.15 Å
Mn ×1 at 0.4917 0.5077 0.0096; neighbours 5 O at 1.90–1.97 Å
Mn ×1 at 0.5054 0.5061 0.4945; neighbours 5 O at 1.87–1.94 Å
O ×1 at 0.0285 0.9168 0.2295; neighbours 1 Ti at 1.78 Å, 1 Mn at 2.12 Å, 2 Ca at 2.37–2.49 Å
O ×1 at 0.5743 0.0383 0.7665; neighbours 2 Mn at 1.88–2.15 Å, 2 Ca at 2.28–2.58 Å, 1 Sr at 2.81 Å
O ×1 at 0.5102 0.9545 0.2187; neighbours 2 Mn at 1.88–2.27 Å, 3 Ca at 2.33–2.86 Å
O ×1 at 0.0443 0.4944 0.7792; neighbours 2 Mn at 1.88–2.15 Å, 3 Ca at 2.48–2.99 Å, 1 Sr at 2.54 Å
O ×1 at 0.9430 0.5054 0.2454; neighbours 2 Mn at 1.90–2.14 Å, 4 Ca at 2.39–3.12 Å
O ×1 at 0.5355 0.5326 0.2527; neighbours 2 Mn at 1.94 Å, 4 Ca at 2.31–2.75 Å
O ×1 at 0.9185 0.2074 0.0107; neighbours 1 Ti at 1.77 Å, 1 Mn at 2.23 Å, 2 Ca at 2.43–2.50 Å
O ×1 at 0.0388 0.2498 0.5028; neighbours 2 Mn at 1.88–1.96 Å, 3 Ca at 2.49–3.08 Å, 1 Sr at 2.53 Å
O ×1 at 0.4710 0.2482 0.0309; neighbours 2 Mn at 1.94–1.97 Å, 2 Ca at 2.50–2.58 Å, 1 Sr at 2.77 Å
O ×1 at 0.4727 0.2577 0.4788; neighbours 2 Mn at 1.89–1.93 Å, 3 Ca at 2.35–3.08 Å, 1 Sr at 2.56 Å
O ×1 at 0.9672 0.7619 0.5503; neighbours 2 Mn at 1.91–1.97 Å, 3 Ca at 2.36–2.54 Å
O ×1 at 0.4808 0.7412 0.9256; neighbours 2 Mn at 1.90–1.96 Å, 3 Ca at 2.36–3.10 Å
O ×1 at 0.5306 0.7529 0.5323; neighbours 2 Mn at 1.88–1.94 Å, 4 Ca at 2.28–2.76 Å
O ×1 at 0.2019 0.9799 0.8983; neighbours 1 Ti at 1.76 Å, 1 Mn at 2.29 Å, 1 Ca at 2.30 Å, 1 Sr at 2.46 Å
O ×1 at 0.2586 0.9713 0.5200; neighbours 2 Mn at 1.91 Å, 2 Ca at 2.34–2.59 Å, 1 Sr at 2.67 Å
O ×1 at 0.7620 0.0392 0.4615; neighbours 2 Mn at 1.88–1.91 Å, 3 Ca at 2.44–2.77 Å
O ×1 at 0.2366 0.5126 0.0612; neighbours 2 Mn at 1.91–1.95 Å, 2 Ca at 2.35–2.40 Å, 1 Sr at 3.22 Å
O ×1 at 0.2521 0.5354 0.4846; neighbours 2 Mn at 1.91 Å, 3 Ca at 2.36–2.47 Å, 1 Sr at 2.99 Å
O ×1 at 0.7342 0.5057 0.9403; neighbours 2 Mn at 1.90–1.97 Å, 3 Ca at 2.34–3.10 Å
O ×1 at 0.7462 0.4783 0.5503; neighbours 2 Mn at 1.87–1.92 Å, 4 Ca at 2.25–2.87 Å
Volume 446.3 Å³ per formula unit, formation energy −93.72 eV per formula unit

### SrCa7Mn5Ti3O22
Space group P1 (No. 1), 152 atoms in the conventional cell
Cell: a = 10.761 Å, b = 10.830 Å, c = 15.438 Å, α = 89.97 °, β = 89.57 °, γ = 89.06 °
Sr: neighbours 7 to 10 O at 2.36–3.38 Å
Ca: neighbours 7 to 12 O at 2.20–3.14 Å
Ti: neighbours 4 to 6 O at 1.75–2.81 Å
Mn: neighbours 4 to 6 O at 1.78–2.46 Å
O: neighbours 0 to 2 Ti at 1.75–2.81 Å, 0 to 4 Ca at 2.20–3.14 Å, 0 to 2 Mn at 1.78–2.46 Å, 0 to 2 Sr at 2.36–3.38 Å
Volume 449.7 Å³ per formula unit, formation energy −109.47 eV per formula unit

### Sr3Ca5Mn7TiO20
Space group P1 (No. 1), 144 atoms in the conventional cell
Cell: a = 10.672 Å, b = 10.784 Å, c = 17.507 Å, α = 107.89 °, β = 107.70 °, γ = 90.02 °
Sr: neighbours 9 O at 2.35–3.04 Å
Ca: neighbours 8 to 9 O at 2.19–3.11 Å
Ti: neighbours 6 O at 1.89–2.13 Å
Mn: neighbours 4 to 6 O at 1.82–2.41 Å
O: neighbours 0 to 2 Mn at 1.82–2.41 Å, 0 to 4 Ca at 2.19–3.11 Å, 0 to 4 Sr at 2.35–3.04 Å, 0 to 2 Ti at 1.89–2.13 Å
Volume 454.2 Å³ per formula unit, formation energy −97.16 eV per formula unit

### Sr3Ca5Mn5Ti3O20
Space group P1 (No. 1), 144 atoms in the conventional cell
Cell: a = 10.825 Å, b = 11.025 Å, c = 17.306 Å, α = 108.37 °, β = 108.02 °, γ = 90.48 °
Sr: neighbours 9 O at 2.34–3.16 Å
Ca: neighbours 8 to 9 O at 2.19–3.14 Å
Ti: neighbours 6 O at 1.83–2.11 Å
Mn: neighbours 4 to 6 O at 1.82–2.35 Å
O: neighbours 0 to 2 Mn at 1.82–2.35 Å, 0 to 4 Ca at 2.19–3.14 Å, 0 to 4 Sr at 2.34–3.16 Å, 0 to 2 Ti at 1.83–2.11 Å
Volume 462.8 Å³ per formula unit, formation energy −105.61 eV per formula unit